# Crystal structure (calculated, machine-learned potential, ±0.7 kcal/mol per atom)

### CaSmEuSbO6
Space group P1 (No. 1), 40 atoms in the conventional cell
Cell: a = 8.191 Å, b = 8.209 Å, c = 8.213 Å, α = 91.65 °, β = 90.22 °, γ = 90.22 °
Ca ×1; neighbours 8 O at 2.39–3.02 Å
Ca ×1; neighbours 8 O at 2.37–2.94 Å
Ca ×1; neighbours 8 O at 2.36–2.96 Å
Ca ×1; neighbours 8 O at 2.37–2.92 Å
Sm ×1; neighbours 6 O at 2.28–2.33 Å
Sm ×1; neighbours 6 O at 2.26–2.31 Å
Sm ×1; neighbours 6 O at 2.28–2.31 Å
Sm ×1; neighbours 6 O at 2.26–2.32 Å
Eu ×1; neighbours 8 O at 2.46–2.95 Å
Eu ×1; neighbours 8 O at 2.45–2.90 Å
Eu ×1; neighbours 8 O at 2.46–2.98 Å
Eu ×1; neighbours 8 O at 2.46–2.99 Å
Sb ×1; neighbours 6 O at 1.97–1.99 Å
Sb ×1; neighbours 6 O at 1.98–2.00 Å
Sb ×1; neighbours 6 O at 1.98–1.99 Å
Sb ×1; neighbours 6 O at 1.97–2.00 Å
O ×1; neighbours 1 Sb at 2.00 Å, 1 Sm at 2.33 Å, 1 Ca at 2.39 Å, 1 Eu at 2.61 Å
O ×1; neighbours 1 Sb at 1.99 Å, 1 Sm at 2.30 Å, 1 Eu at 2.48 Å, 1 Ca at 2.49 Å
O ×1; neighbours 1 Sb at 1.99 Å, 1 Sm at 2.31 Å, 2 Eu at 2.46–2.53 Å
O ×1; neighbours 1 Sb at 1.99 Å, 1 Sm at 2.30 Å, 2 Eu at 2.46–2.58 Å
O ×1; neighbours 1 Sb at 1.98 Å, 1 Sm at 2.29 Å, 1 Eu at 2.48 Å, 2 Ca at 2.58–3.02 Å
O ×1; neighbours 1 Sb at 2.00 Å, 1 Sm at 2.31 Å, 1 Ca at 2.40 Å, 2 Eu at 2.80–2.90 Å
O ×1; neighbours 1 Sb at 1.97 Å, 1 Sm at 2.27 Å, 1 Eu at 2.49 Å, 2 Ca at 2.63–3.00 Å
O ×1; neighbours 1 Sb at 1.99 Å, 1 Sm at 2.28 Å, 1 Ca at 2.39 Å, 2 Eu at 2.81–2.87 Å
O ×1; neighbours 1 Sb at 1.98 Å, 1 Sm at 2.29 Å, 1 Ca at 2.38 Å, 2 Eu at 2.77–2.94 Å
O ×1; neighbours 1 Sb at 2.00 Å, 1 Sm at 2.31 Å, 1 Ca at 2.41 Å, 2 Eu at 2.73–2.98 Å
O ×1; neighbours 1 Sb at 1.98 Å, 1 Sm at 2.26 Å, 1 Eu at 2.51 Å, 2 Ca at 2.70–2.89 Å
O ×1; neighbours 1 Sb at 1.99 Å, 1 Sm at 2.29 Å, 1 Eu at 2.47 Å, 2 Ca at 2.66–2.92 Å
O ×1; neighbours 1 Sb at 1.99 Å, 1 Sm at 2.30 Å, 2 Ca at 2.37–2.47 Å
O ×1; neighbours 1 Sb at 1.99 Å, 1 Sm at 2.29 Å, 2 Ca at 2.37–2.51 Å
O ×1; neighbours 1 Sb at 1.99 Å, 1 Sm at 2.29 Å, 1 Ca at 2.36 Å, 1 Eu at 2.56 Å
O ×1; neighbours 1 Sb at 1.97 Å, 1 Sm at 2.27 Å, 1 Ca at 2.44 Å, 1 Eu at 2.45 Å
O ×1; neighbours 1 Sb at 1.98 Å, 1 Sm at 2.28 Å, 2 Eu at 2.48–2.70 Å, 1 Ca at 2.94 Å
O ×1; neighbours 1 Sb at 2.00 Å, 1 Sm at 2.32 Å, 2 Ca at 2.39–2.71 Å, 1 Eu at 2.95 Å
O ×1; neighbours 1 Sb at 1.97 Å, 1 Sm at 2.26 Å, 2 Eu at 2.47–2.74 Å, 1 Ca at 2.91 Å
O ×1; neighbours 1 Sb at 1.98 Å, 1 Sm at 2.28 Å, 2 Ca at 2.41–2.74 Å, 1 Eu at 2.92 Å
O ×1; neighbours 1 Sb at 1.98 Å, 1 Sm at 2.28 Å, 2 Eu at 2.46–2.78 Å, 1 Ca at 2.84 Å
O ×1; neighbours 1 Sb at 1.99 Å, 1 Sm at 2.29 Å, 2 Eu at 2.46–2.68 Å, 1 Ca at 2.96 Å
O ×1; neighbours 1 Sb at 1.98 Å, 1 Sm at 2.27 Å, 2 Ca at 2.43–2.70 Å, 1 Eu at 2.99 Å
O ×1; neighbours 1 Sb at 1.99 Å, 1 Sm at 2.31 Å, 2 Ca at 2.43–2.73 Å, 1 Eu at 2.94 Å
Volume 138.0 Å³ per formula unit, formation energy -682 kcal/mol

* * *

# Crystal structures (±3 kJ/mol per atom)

SrCaEuSbO6
Space group P-4n2 (No. 118), 20 atoms in the conventional cell
Cell: a = 5.704 Å, c = 8.292 Å
Sr ×2 at 0.5000 0.0000 0.7500; neighbours 12 O at 2.62–3.28 Å
Ca ×2 at 0.5000 0.5000 0.5000; neighbours 6 O at 2.19–2.26 Å
Eu ×2 at 0.0000 0.5000 0.7500; neighbours 8 O at 2.38–2.85 Å
Sb ×2 at 0.5000 0.5000 0.0000; neighbours 6 O at 1.96 Å
O ×4 at 0.5000 0.5000 0.7638; neighbours 1 Sb at 1.96 Å, 1 Ca at 2.19 Å, 2 Eu at 2.85 Å, 2 Sr at 2.85 Å
O ×8 at 0.8470 0.6912 0.5170; neighbours 1 Sb at 1.97 Å, 1 Ca at 2.26 Å, 1 Eu at 2.38 Å, 2 Sr at 2.62–3.28 Å
Volume 134.9 Å³ per formula unit, formation energy -2704 kJ/mol
Same arrangement of atoms: SrCaNdSbO6

SrCaEuSbO6
Space group P2/c (No. 13), 40 atoms in the conventional cell
Cell: a = 8.182 Å, b = 8.195 Å, c = 11.560 Å, β = 134.63 °
Sr ×2 at 0.5000 0.2247 0.2500; neighbours 10 O at 2.56–2.99 Å
Sr ×2 at 0.5000 0.2724 0.7500; neighbours 10 O at 2.52–2.96 Å
Ca ×2 at 0.0000 0.7584 0.2500; neighbours 8 O at 2.31–3.14 Å
Ca ×2 at 0.0000 0.7094 0.7500; neighbours 6 O at 2.35–2.68 Å
Eu ×2 at 0.0000 0.0000 0.0000; neighbours 6 O at 2.26–2.28 Å
Eu ×2 at 0.5000 0.5000 0.0000; neighbours 6 O at 2.25–2.29 Å
Sb ×2 at 0.0000 0.5000 0.5000; neighbours 6 O at 1.97–2.00 Å
Sb ×2 at 0.5000 0.0000 0.5000; neighbours 6 O at 1.98–2.00 Å
O ×4 at 0.7102 0.4690 0.4425; neighbours 1 Sb at 1.98 Å, 1 Eu at 2.25 Å, 2 Sr at 2.56–2.65 Å, 1 Ca at 3.14 Å
O ×4 at 0.7611 0.0671 0.5304; neighbours 1 Sb at 1.98 Å, 1 Eu at 2.28 Å, 1 Ca at 2.31 Å, 1 Sr at 2.65 Å
O ×4 at 0.9978 0.7315 0.5452; neighbours 1 Sb at 1.97 Å, 1 Eu at 2.26 Å, 1 Ca at 2.36 Å, 2 Sr at 2.95–2.99 Å
O ×4 at 0.3951 0.7682 0.9492; neighbours 1 Sb at 2.00 Å, 1 Eu at 2.28 Å, 1 Ca at 2.35 Å, 2 Sr at 2.96 Å
O ×4 at 0.1777 0.4484 0.7319; neighbours 1 Sb at 2.00 Å, 1 Eu at 2.29 Å, 2 Ca at 2.34–2.68 Å, 1 Sr at 2.88 Å
O ×4 at 0.3131 0.0421 0.7674; neighbours 1 Sb at 1.98 Å, 1 Eu at 2.26 Å, 2 Sr at 2.52–2.76 Å, 1 Ca at 2.92 Å
Volume 137.9 Å³ per formula unit, formation energy -2780 kJ/mol

CaTbEuSbO6
Space group F-43m (No. 216), 40 atoms in the conventional cell
Cell: a = 8.271 Å
Ca ×4 at 0.7500 0.7500 0.2500; neighbours 12 O at 2.93 Å
Tb ×4 at 0.5000 0.0000 0.0000; neighbours 6 O at 2.19 Å
Eu ×4 at 0.2500 0.7500 0.2500; neighbours 12 O at 2.93 Å
Sb ×4 at 0.5000 0.0000 0.5000; neighbours 6 O at 1.95 Å
O ×24 at 0.2358 0.5000 0.5000; neighbours 1 Sb at 1.95 Å, 1 Tb at 2.19 Å, 2 Ca at 2.93 Å, 2 Eu at 2.93 Å
Volume 141.4 Å³ per formula unit, formation energy -2767 kJ/mol
Same arrangement of atoms: KNdHfZrO6, KLaZrNbO6, BaEuBiSnO6, KLaNbWO6

CaEuTiSnO6
Space group F-43m (No. 216), 40 atoms in the conventional cell
Cell: a = 7.879 Å
Ca ×4 at 0.7500 0.2500 0.7500; neighbours 12 O at 2.79 Å
Eu ×4 at 0.7500 0.2500 0.2500; neighbours 12 O at 2.79 Å
Ti ×4 at 0.0000 0.0000 0.0000; neighbours 6 O at 1.93 Å
Sn ×4 at 0.0000 0.5000 0.0000; neighbours 6 O at 2.01 Å
O ×24 at 0.7552 0.0000 0.0000; neighbours 1 Ti at 1.93 Å, 1 Sn at 2.01 Å, 2 Eu at 2.79 Å, 2 Ca at 2.79 Å
Volume 122.3 Å³ per formula unit, formation energy -2856 kJ/mol
Same arrangement of atoms: KSrPrSbO6, SrEuHfNbO6, NaSrCoBiO6, BaSmEuBiO6

SrCaEuWO6
Space group F-43m (No. 216), 40 atoms in the conventional cell
Cell: a = 8.222 Å
Sr ×4 at 0.0000 0.0000 0.0000; neighbours 12 O at 2.91 Å
Ca ×4 at 0.7500 0.2500 0.2500; neighbours 6 O at 2.21 Å
Eu ×4 at 0.5000 0.5000 0.5000; neighbours 12 O at 2.91 Å
W ×4 at 0.7500 0.2500 0.7500; neighbours 6 O at 1.91 Å
O ×24 at 0.5183 0.2500 0.7500; neighbours 1 W at 1.91 Å, 1 Ca at 2.21 Å, 2 Sr at 2.91 Å, 2 Eu at 2.91 Å
Volume 139.0 Å³ per formula unit, formation energy -2885 kJ/mol
Same arrangement of atoms: KCeEuWO6, MgEuSnWO6, BaZnLaTaO6, NdEuMnFeO6

CaTbEuVO6
Space group F-43m (No. 216), 40 atoms in the conventional cell
Cell: a = 8.067 Å
Ca ×4 at 0.0000 0.0000 0.0000; neighbours 12 O at 2.86 Å
Tb ×4 at 0.2500 0.2500 0.2500; neighbours 6 O at 2.17 Å
Eu ×4 at 0.5000 0.5000 0.5000; neighbours 12 O at 2.86 Å
V ×4 at 0.7500 0.2500 0.2500; neighbours 6 O at 1.87 Å
O ×24 at 0.5184 0.2500 0.2500; neighbours 1 V at 1.87 Å, 1 Tb at 2.17 Å, 2 Eu at 2.86 Å, 2 Ca at 2.86 Å
Volume 131.2 Å³ per formula unit, formation energy -2940 kJ/mol
Same arrangement of atoms: SrLaDySnO6, KNdFeSnO6, BaSrCeHfO6, NaSrCeNbO6

CaTbEuVO6
Space group P1 (No. 1), 40 atoms in the conventional cell
Cell: a = 7.994 Å, b = 8.014 Å, c = 8.087 Å, α = 89.92 °, β = 89.55 °, γ = 89.48 °
Ca ×1 at 0.9814 0.9321 0.0003; neighbours 6 O at 2.29–2.98 Å
Ca ×1 at 0.4753 0.4731 0.5157; neighbours 9 O at 2.42–2.98 Å
Ca ×1 at 0.0103 0.5052 0.0551; neighbours 8 O at 2.31–3.14 Å
Ca ×1 at 0.5083 0.9302 0.9942; neighbours 8 O at 2.31–2.97 Å
Tb ×1 at 0.7408 0.2408 0.2286; neighbours 6 O at 2.15–2.46 Å
Tb ×1 at 0.7578 0.7204 0.7378; neighbours 6 O at 2.15–2.51 Å
Tb ×1 at 0.2573 0.7563 0.2665; neighbours 6 O at 2.16–2.36 Å
Tb ×1 at 0.2365 0.2382 0.7761; neighbours 6 O at 2.16–2.40 Å
Eu ×1 at 0.4910 0.0070 0.5496; neighbours 9 O at 2.26–3.21 Å
Eu ×1 at 0.4870 0.4913 0.0007; neighbours 8 O at 2.30–3.10 Å
Eu ×1 at 0.0053 0.4322 0.4946; neighbours 8 O at 2.22–3.09 Å
Eu ×1 at 0.9469 0.9999 0.4968; neighbours 8 O at 2.28–3.19 Å
V ×1 at 0.2451 0.7403 0.7513; neighbours 6 O at 1.81–2.02 Å
V ×1 at 0.2681 0.2456 0.2565; neighbours 6 O at 1.75–2.10 Å
V ×1 at 0.7360 0.2503 0.7502; neighbours 6 O at 1.85–2.13 Å
V ×1 at 0.7551 0.7459 0.2456; neighbours 6 O at 1.81–2.03 Å
O ×1 at 0.3144 0.9795 0.7891; neighbours 1 V at 2.02 Å, 1 Tb at 2.16 Å, 1 Ca at 2.31 Å, 1 Eu at 2.40 Å
O ×1 at 0.3247 0.0382 0.2150; neighbours 1 V at 1.75 Å, 1 Tb at 2.36 Å, 1 Ca at 2.46 Å, 1 Eu at 3.03 Å
O ×1 at 0.6982 0.0250 0.7804; neighbours 1 V at 1.85 Å, 2 Ca at 2.42–2.98 Å, 1 Tb at 2.51 Å, 2 Eu at 2.51–3.03 Å
O ×1 at 0.7300 0.9795 0.1686; neighbours 1 V at 1.98 Å, 1 Tb at 2.15 Å, 2 Ca at 2.31–2.45 Å, 1 Eu at 3.19 Å
O ×1 at 0.2060 0.7229 0.9912; neighbours 1 V at 1.97 Å, 1 Tb at 2.28 Å, 3 Ca at 2.41–2.95 Å, 1 Eu at 2.90 Å
O ×1 at 0.8067 0.7074 0.0029; neighbours 1 V at 2.03 Å, 1 Tb at 2.18 Å, 3 Ca at 2.29–2.97 Å, 1 Eu at 3.10 Å
O ×1 at 0.2369 0.3254 0.0290; neighbours 1 V at 1.96 Å, 1 Tb at 2.16 Å, 1 Ca at 2.31 Å, 1 Eu at 2.42 Å
O ×1 at 0.7651 0.3336 0.9687; neighbours 1 V at 1.91 Å, 1 Tb at 2.24 Å, 1 Ca at 2.51 Å, 1 Eu at 2.56 Å
O ×1 at 0.0159 0.8268 0.7147; neighbours 1 V at 1.98 Å, 1 Tb at 2.25 Å, 1 Eu at 2.31 Å, 1 Ca at 2.47 Å
O ×1 at 0.9761 0.2147 0.6986; neighbours 1 V at 1.98 Å, 1 Tb at 2.19 Å, 2 Eu at 2.39–2.41 Å
O ×1 at 0.9926 0.8242 0.2787; neighbours 1 V at 2.02 Å, 1 Tb at 2.18 Å, 1 Eu at 2.28 Å, 2 Ca at 2.41–3.14 Å
O ×1 at 0.0169 0.2162 0.2974; neighbours 1 V at 2.05 Å, 1 Tb at 2.29 Å, 2 Eu at 2.36–2.43 Å, 1 Ca at 3.03 Å
O ×1 at 0.1950 0.5265 0.7042; neighbours 1 V at 1.81 Å, 1 Tb at 2.40 Å, 1 Eu at 2.41 Å, 1 Ca at 2.73 Å
O ×1 at 0.2010 0.4947 0.3087; neighbours 1 V at 2.10 Å, 1 Tb at 2.17 Å, 1 Eu at 2.22 Å, 2 Ca at 2.57–2.77 Å
O ×1 at 0.7645 0.4685 0.6465; neighbours 1 V at 1.95 Å, 1 Tb at 2.15 Å, 1 Eu at 2.29 Å, 1 Ca at 2.55 Å
O ×1 at 0.8167 0.5321 0.2870; neighbours 1 V at 1.81 Å, 1 Eu at 2.40 Å, 1 Ca at 2.43 Å, 1 Tb at 2.46 Å
O ×1 at 0.3190 0.7868 0.5240; neighbours 1 V at 1.96 Å, 1 Tb at 2.16 Å, 1 Eu at 2.26 Å, 1 Ca at 2.80 Å
O ×1 at 0.7121 0.8204 0.4776; neighbours 1 V at 2.00 Å, 1 Tb at 2.28 Å, 2 Eu at 2.37 Å
O ×1 at 0.2916 0.2265 0.4990; neighbours 1 V at 1.98 Å, 1 Tb at 2.28 Å, 2 Eu at 2.40–2.81 Å, 1 Ca at 2.48 Å
O ×1 at 0.7112 0.1839 0.4969; neighbours 1 V at 2.13 Å, 1 Tb at 2.23 Å, 3 Eu at 2.31–3.09 Å, 1 Ca at 2.98 Å
O ×1 at 0.4884 0.6950 0.7982; neighbours 1 V at 2.01 Å, 1 Tb at 2.22 Å, 2 Eu at 2.31–3.21 Å, 2 Ca at 2.47–2.90 Å
O ×1 at 0.5021 0.3126 0.7682; neighbours 1 V at 1.94 Å, 1 Tb at 2.21 Å, 2 Eu at 2.37–3.02 Å, 1 Ca at 2.42 Å
O ×1 at 0.5242 0.7085 0.1908; neighbours 1 V at 1.93 Å, 1 Tb at 2.24 Å, 1 Eu at 2.35 Å, 1 Ca at 2.39 Å
O ×1 at 0.4887 0.3424 0.2447; neighbours 1 V at 1.93 Å, 1 Tb at 2.17 Å, 1 Eu at 2.30 Å, 1 Ca at 2.43 Å
Volume 129.5 Å³ per formula unit, formation energy -3085 kJ/mol

CaEuTi4O12
Space group P1 (No. 1), 18 atoms in the conventional cell
Cell: a = 5.328 Å, b = 5.417 Å, c = 7.762 Å, α = 91.32 °, β = 91.83 °, γ = 92.91 °
Ca ×1 at 0.5071 0.5446 0.4815; neighbours 9 O at 2.30–3.14 Å
Eu ×1 at 0.9639 0.9506 0.0161; neighbours 11 O at 2.29–3.11 Å
Ti ×1 at 0.4810 0.0322 0.7350; neighbours 6 O at 1.84–2.19 Å
Ti ×1 at 0.4792 0.0203 0.2651; neighbours 6 O at 1.77–2.22 Å
Ti ×1 at 0.9756 0.5001 0.2591; neighbours 6 O at 1.80–2.11 Å
Ti ×1 at 0.0241 0.4751 0.7356; neighbours 6 O at 1.84–2.17 Å
O ×1 at 0.2090 0.8061 0.7729; neighbours 2 Ti at 1.88–2.01 Å, 1 Eu at 2.46 Å
O ×1 at 0.8117 0.2072 0.7918; neighbours 2 Ti at 1.86–1.99 Å, 1 Eu at 2.40 Å
O ×1 at 0.7835 0.1986 0.2145; neighbours 2 Ti at 1.90 Å, 1 Eu at 2.29 Å
O ×1 at 0.2225 0.7645 0.2311; neighbours 2 Ti at 1.90 Å, 1 Eu at 2.40 Å, 1 Ca at 2.76 Å
O ×1 at 0.3222 0.3219 0.7057; neighbours 2 Ti at 1.84 Å, 1 Ca at 2.35 Å
O ×1 at 0.7250 0.7242 0.7758; neighbours 2 Ti at 2.17–2.19 Å, 1 Eu at 2.49 Å, 1 Ca at 2.67 Å
O ×1 at 0.7272 0.7079 0.2228; neighbours 2 Ti at 1.80–2.22 Å, 1 Eu at 2.44 Å, 1 Ca at 2.51 Å
O ×1 at 0.2845 0.2732 0.2866; neighbours 2 Ti at 1.77–2.11 Å, 1 Ca at 2.34 Å, 1 Eu at 3.11 Å
O ×1 at 0.4606 0.0210 0.9966; neighbours 2 Ti at 2.04–2.08 Å, 2 Eu at 2.66–2.73 Å
O ×1 at 0.5335 0.9689 0.5057; neighbours 2 Ti at 1.84–1.91 Å, 2 Ca at 2.30–3.14 Å
O ×1 at 0.0398 0.4767 0.9993; neighbours 2 Ti at 2.05 Å, 2 Eu at 2.62–2.86 Å
O ×1 at 0.9485 0.5058 0.5048; neighbours 2 Ti at 1.84–1.92 Å, 2 Ca at 2.37–2.98 Å
Volume 223.6 Å³ per formula unit, formation energy -4891 kJ/mol